Relaxed crystal structures (calculated, ±1.2 kcal/mol per atom)

### CaMg2
Space group P-3m1 (No. 164), 6 atoms in the conventional cell
Cell: a = 3.559 Å, c = 16.166 Å
Ca ×2 at 0.6667 0.3333 0.6014; neighbours 3 Mg at 3.47 Å, 9 Ca at 3.56–3.87 Å
Mg ×2 at 0.3333 0.6667 0.7740; neighbours 3 Mg at 3.19 Å, 3 Ca at 3.47 Å
Mg ×2 at 0.6667 0.3333 0.9251; neighbours 6 Mg at 3.17–3.19 Å
Volume 88.7 Å³ per formula unit, formation energy 7 kcal/mol

### Rb3Co
Space group Fm-3m (No. 225), 16 atoms in the conventional cell
Cell: a = 9.411 Å
Rb ×8 at 0.2500 0.7500 0.2500; neighbours 10 Rb at 4.08–4.71 Å, 4 Co at 4.08 Å
Rb ×4 at 0.0000 0.0000 0.0000; neighbours 8 Rb at 4.08 Å
Co ×4 at 0.5000 0.5000 0.5000; neighbours 8 Rb at 4.08 Å
Volume 208.4 Å³ per formula unit, formation energy 65 kcal/mol
Same arrangement of atoms: Rb3Pb, Na3B, Rb3Tl, K3Tm

### NaMgAlH18C6O21
Space group P3c1 (No. 158), 288 atoms in the conventional cell
Cell: a = 16.630 Å, c = 12.548 Å
Na ×6 at 0.0036 0.6626 0.2516; neighbours 6 O at 2.36–2.38 Å
Mg ×2 at 0.6667 0.3333 0.7608; neighbours 6 O at 2.06 Å
Mg ×2 at 0.0000 0.0000 0.7476; neighbours 6 O at 2.06 Å
Mg ×2 at 0.3333 0.6667 0.7410; neighbours 6 O at 2.06 Å
Al ×6 at 0.9967 0.6710 0.7533; neighbours 6 O at 1.89 Å
H ×6 at 0.8086 0.3277 0.6601; neighbours 1 O at 0.97 Å
H ×6 at 0.7973 0.4058 0.6042; neighbours 1 O at 0.98 Å
H ×6 at 0.8155 0.4844 0.8576; neighbours 1 O at 0.97 Å
H ×6 at 0.7236 0.4657 0.9153; neighbours 1 O at 0.98 Å
H ×6 at 0.0002 0.8513 0.6502; neighbours 1 O at 0.97 Å
H ×6 at 0.9260 0.8686 0.5924; neighbours 1 O at 0.98 Å
H ×6 at 0.1489 0.0062 0.8470; neighbours 1 O at 0.97 Å
H ×6 at 0.0593 0.9289 0.9041; neighbours 1 O at 0.98 Å
H ×6 at 0.1836 0.6683 0.6446; neighbours 1 O at 0.97 Å
H ×6 at 0.2754 0.7416 0.5870; neighbours 1 O at 0.98 Å
H ×6 at 0.1931 0.5196 0.8424; neighbours 1 O at 0.97 Å
H ×6 at 0.2032 0.6087 0.8980; neighbours 1 O at 0.98 Å
H ×6 at 0.8544 0.5459 0.5520; neighbours 1 O at 0.97 Å
H ×6 at 0.8801 0.5021 0.4573; neighbours 1 O at 0.98 Å
H ×6 at 0.9737 0.7904 0.9525; neighbours 1 O at 0.97 Å
H ×6 at 0.0418 0.8292 0.0490; neighbours 1 O at 0.98 Å
H ×6 at 0.1443 0.6901 0.9526; neighbours 1 O at 0.97 Å
H ×6 at 0.1214 0.6206 0.0464; neighbours 1 O at 0.98 Å
C ×6 at 0.1420 0.8369 0.7004; neighbours 2 O at 1.22–1.28 Å, 1 C at 1.54 Å
C ×6 at 0.1694 0.8064 0.8039; neighbours 2 O at 1.22–1.28 Å, 1 C at 1.54 Å
C ×6 at 0.0279 0.5322 0.7000; neighbours 2 O at 1.22–1.28 Å, 1 C at 1.54 Å
C ×6 at 0.9712 0.5026 0.8041; neighbours 2 O at 1.22–1.28 Å, 1 C at 1.54 Å
C ×6 at 0.8254 0.6374 0.7006; neighbours 2 O at 1.22–1.28 Å, 1 C at 1.54 Å
C ×6 at 0.8541 0.6981 0.8019; neighbours 2 O at 1.22–1.28 Å, 1 C at 1.54 Å
O ×6 at 0.0584 0.7809 0.6711; neighbours 1 C at 1.28 Å, 1 Al at 1.89 Å
O ×6 at 0.1031 0.7303 0.8416; neighbours 1 C at 1.28 Å, 1 Al at 1.89 Å
O ×6 at 0.1984 0.9085 0.6555; neighbours 1 C at 1.22 Å, 1 Na at 2.36 Å
O ×6 at 0.2473 0.8529 0.8415; neighbours 1 C at 1.22 Å, 1 Na at 2.37 Å
O ×6 at 0.0492 0.6139 0.6692; neighbours 1 C at 1.28 Å, 1 Al at 1.90 Å
O ×6 at 0.9470 0.5607 0.8356; neighbours 1 C at 1.28 Å, 1 Al at 1.90 Å
O ×6 at 0.0483 0.4791 0.6559; neighbours 1 C at 1.22 Å, 1 Na at 2.36 Å
O ×6 at 0.9535 0.4296 0.8476; neighbours 1 C at 1.22 Å, 1 Na at 2.36 Å
O ×6 at 0.8901 0.6238 0.6657; neighbours 1 C at 1.28 Å, 1 Al at 1.89 Å
O ×6 at 0.9335 0.7158 0.8376; neighbours 1 C at 1.28 Å, 1 Al at 1.89 Å
O ×6 at 0.7479 0.6074 0.6622; neighbours 1 C at 1.22 Å, 1 Na at 2.38 Å
O ×6 at 0.8034 0.7246 0.8398; neighbours 1 C at 1.22 Å, 1 Na at 2.36 Å
O ×6 at 0.7816 0.3672 0.6681; neighbours 2 H at 0.97 Å, 1 Mg at 2.06 Å
O ×6 at 0.7485 0.4479 0.8547; neighbours 2 H at 0.97 Å, 1 Mg at 2.07 Å
O ×6 at 0.9673 0.8856 0.6541; neighbours 2 H at 0.97 Å, 1 Mg at 2.06 Å
O ×6 at 0.0821 0.9672 0.8399; neighbours 2 H at 0.97 Å, 1 Mg at 2.06 Å
O ×6 at 0.2505 0.6983 0.6470; neighbours 2 H at 0.97 Å, 1 Mg at 2.07 Å
O ×6 at 0.2185 0.5858 0.8337; neighbours 2 H at 0.97 Å, 1 Mg at 2.06 Å
O ×6 at 0.8302 0.4912 0.5067; neighbours 2 H at 0.97 Å
O ×6 at 0.0045 0.8433 0.0005; neighbours 2 H at 0.97 Å
O ×6 at 0.1703 0.6603 0.9963; neighbours 2 H at 0.97 Å
Volume 500.9 Å³ per formula unit, formation energy -1583 kcal/mol


### Y5Al3
Space group P6_3/mcm (No. 193), 16 atoms in the conventional cell
Cell: a = 8.812 Å, c = 6.455 Å
Y ×4; neighbours 6 Al at 3.13 Å, 8 Y at 3.23–3.78 Å
Y ×6; neighbours 5 Al at 3.09–3.52 Å, 10 Y at 3.69–3.87 Å
Al ×6; neighbours 9 Y at 3.09–3.52 Å
Volume 217.0 Å³ per formula unit, formation energy -66 kcal/mol

### LiFe2B2O6
Space group P1 (No. 1), 44 atoms in the conventional cell
Cell: a = 5.160 Å, b = 8.924 Å, c = 9.896 Å, α = 88.99 °, β = 89.41 °, γ = 89.76 °
Li ×1; neighbours 4 O at 1.89–1.99 Å
Li ×1; neighbours 4 O at 1.95–2.05 Å
Li ×1; neighbours 5 O at 1.93–2.45 Å
Li ×1; neighbours 4 O at 1.90–2.03 Å
Fe ×1; neighbours 5 O at 1.96–2.21 Å
Fe ×1; neighbours 5 O at 1.89–2.04 Å
Fe ×1; neighbours 5 O at 1.91–2.22 Å
Fe ×1; neighbours 5 O at 1.87–2.05 Å
Fe ×1; neighbours 5 O at 1.91–2.17 Å
Fe ×1; neighbours 5 O at 1.89–2.08 Å
Fe ×1; neighbours 5 O at 1.84–2.08 Å
Fe ×1; neighbours 5 O at 1.97–2.20 Å
B ×1; neighbours 3 O at 1.36–1.38 Å
B ×1; neighbours 3 O at 1.33–1.40 Å
B ×1; neighbours 3 O at 1.37 Å
B ×1; neighbours 3 O at 1.34–1.41 Å
B ×1; neighbours 3 O at 1.34–1.41 Å
B ×1; neighbours 3 O at 1.35–1.39 Å
B ×1; neighbours 3 O at 1.37 Å
B ×1; neighbours 3 O at 1.37–1.40 Å
O ×1; neighbours 1 B at 1.36 Å, 1 Fe at 1.89 Å, 1 Li at 1.99 Å
O ×1; neighbours 1 B at 1.38 Å, 1 Li at 1.99 Å, 2 Fe at 2.08–2.13 Å
O ×1; neighbours 1 B at 1.37 Å, 2 Li at 1.89–2.03 Å, 1 Fe at 1.97 Å
O ×1; neighbours 1 B at 1.40 Å, 2 Fe at 1.94–2.21 Å, 1 Li at 1.94 Å
O ×1; neighbours 1 B at 1.38 Å, 2 Fe at 1.95–2.22 Å, 1 Li at 1.96 Å
O ×1; neighbours 1 B at 1.41 Å, 1 Li at 2.00 Å, 2 Fe at 2.01–2.05 Å
O ×1; neighbours 1 B at 1.38 Å, 2 Fe at 1.95–2.04 Å
O ×1; neighbours 1 B at 1.36 Å, 2 Fe at 1.96–2.03 Å
O ×1; neighbours 1 B at 1.33 Å, 1 Fe at 1.91 Å, 1 Li at 2.45 Å
O ×1; neighbours 1 B at 1.39 Å, 2 Fe at 1.90–2.05 Å
O ×1; neighbours 1 B at 1.38 Å, 2 Fe at 1.96–2.08 Å
O ×1; neighbours 1 B at 1.34 Å, 1 Fe at 1.91 Å, 1 Li at 2.01 Å
O ×1; neighbours 1 B at 1.34 Å, 1 Fe at 1.84 Å
O ×1; neighbours 1 B at 1.37 Å, 2 Fe at 1.95–2.09 Å
O ×1; neighbours 1 B at 1.39 Å, 2 Fe at 1.94–2.17 Å, 1 Li at 2.10 Å
O ×1; neighbours 1 B at 1.35 Å, 1 Fe at 1.87 Å, 1 Li at 1.93 Å
O ×1; neighbours 1 B at 1.38 Å, 2 Fe at 2.00–2.01 Å
O ×1; neighbours 1 B at 1.40 Å, 1 Li at 2.02 Å, 2 Fe at 2.05–2.14 Å
O ×1; neighbours 1 B at 1.41 Å, 1 Li at 1.92 Å, 2 Fe at 2.02–2.08 Å
O ×1; neighbours 1 B at 1.37 Å, 2 Fe at 2.08 Å
O ×1; neighbours 1 B at 1.39 Å, 2 Fe at 1.92–2.16 Å
O ×1; neighbours 1 B at 1.37 Å, 2 Li at 1.95–2.03 Å, 1 Fe at 1.98 Å
O ×1; neighbours 1 B at 1.39 Å, 2 Fe at 1.99–2.20 Å, 1 Li at 2.05 Å
O ×1; neighbours 1 B at 1.37 Å, 1 Fe at 1.89 Å, 1 Li at 1.90 Å
Volume 113.9 Å³ per formula unit, formation energy -553 kcal/mol